LiSrSb polymorphs (computed, machine-learned potential, ±1.9 kJ/mol)

1) P1, 100.9 Å³ per formula unit, energy above the lowest 143.9 kJ/mol; a = 4.716 Å, b = 4.735 Å, c = 5.851 Å, α = 113.3 °, β = 90.3 °, γ = 119.8 °
   Sr (0.240, 0.479, 0.721): 4 Li at 2.83–3.64 Å, 4 Sb at 3.28–3.35 Å, 6 Sr at 4.72–4.74 Å
   Li (0.060, 0.121, 0.178): 4 Sr at 2.83–3.64 Å, 3 Sb at 2.87–2.88 Å
   Sb (0.450, 0.900, 0.351): 3 Li at 2.87–2.88 Å, 4 Sr at 3.28–3.35 Å
2) Pnma, 80.3 Å³ per formula unit, energy above the lowest 0.0 kJ/mol; a = 7.983 Å, b = 4.783 Å, c = 8.410 Å
   Sr (0.496, 0.250, 0.792): 6 Li at 3.28–3.77 Å, 6 Sb at 3.34–3.72 Å, 6 Sr at 4.05–4.78 Å
   Li (0.341, 0.250, 0.425): 4 Sb at 2.83–3.06 Å, 6 Sr at 3.28–3.77 Å
   Sb (0.276, 0.750, 0.594): 4 Li at 2.83–3.06 Å, 6 Sr at 3.34–3.72 Å

---

LiTaGeO5 polymorphs (±1.2 kcal/mol)

a) C2/c, 99.2 Å³ per formula unit, relative energy 0.8 kcal/mol; a = 7.568 Å, b = 8.075 Å, c = 7.462 Å, β = 119.6 °
   Li (0.500, 0.808, 0.250): 5 O at 1.94–2.37 Å
   Ta (0.500, 0.500, 0.000): 6 O at 1.95–1.99 Å
   Ge (0.500, 0.861, 0.750): 4 O at 1.74 Å
   O (0.499, 0.738, 0.558): 1 Ge at 1.74 Å, 1 Ta at 1.97 Å, 1 Li at 2.37 Å
   O (0.302, 0.996, 0.151): 1 Ge at 1.74 Å, 1 Ta at 1.99 Å, 1 Li at 2.00 Å
   O (0.500, 0.568, 0.250): 1 Li at 1.94 Å, 2 Ta at 1.95 Å

b) P2_1/c, 99.4 Å³ per formula unit, relative energy 0.0 kcal/mol; a = 7.568 Å, b = 8.027 Å, c = 7.533 Å, β = 119.7 °
   Li (0.249, 0.559, 0.549): 4 O at 1.95–2.01 Å
   Ta (0.749, 0.739, 0.737): 6 O at 1.87–2.07 Å
   Ge (0.250, 0.887, 0.492): 4 O at 1.74 Å
   O (0.255, 0.489, 0.806): 1 Ge at 1.74 Å, 1 Li at 2.00 Å, 1 Ta at 2.02 Å
   O (0.752, 0.987, 0.320): 1 Ge at 1.74 Å, 1 Ta at 1.92 Å
   O (0.949, 0.255, 0.600): 1 Ge at 1.74 Å, 1 Ta at 1.99 Å, 1 Li at 2.01 Å
   O (0.751, 0.679, 0.498): 2 Ta at 1.87–2.07 Å, 1 Li at 1.95 Å
   O (0.448, 0.756, 0.102): 1 Ge at 1.74 Å, 1 Ta at 1.98 Å, 1 Li at 2.01 Å

c) Cc, 99.3 Å³ per formula unit, relative energy 0.1 kcal/mol; a = 7.594 Å, b = 8.024 Å, c = 7.526 Å, β = 120.0 °
   Li (0.000, 0.309, 0.703): 4 O at 1.95–2.01 Å
   Ta (0.001, 0.989, 0.490): 6 O at 1.87–2.06 Å
   Ge (1.000, 0.363, 0.259): 4 O at 1.73 Å
   O (0.002, 0.239, 0.449): 1 Ge at 1.73 Å, 1 Li at 2.00 Å, 1 Ta at 2.03 Å
   O (0.994, 0.238, 0.068): 1 Ge at 1.74 Å, 1 Ta at 1.92 Å
   O (0.802, 0.494, 0.653): 1 Ge at 1.74 Å, 1 Ta at 1.98 Å, 1 Li at 2.01 Å
   O (0.199, 0.495, 0.848): 1 Ge at 1.74 Å, 1 Ta at 1.99 Å, 1 Li at 2.01 Å
   O (0.002, 0.070, 0.749): 2 Ta at 1.87–2.06 Å, 1 Li at 1.95 Å